# Crystal structures (calculated, ±0.7 kcal/mol per atom)

HgBr3
Space group P-1 (No. 2), 8 atoms in the conventional cell
Cell: a = 3.966 Å, b = 6.959 Å, c = 8.821 Å, α = 107.93 °, β = 90.15 °, γ = 90.11 °
Hg ×2 at 0.7499 0.3617 0.6973; neighbours 5 Br at 2.67–2.73 Å
Br ×2 at 0.2506 0.6102 0.8542; neighbours 2 Hg at 2.71 Å
Br ×2 at 0.2495 0.2346 0.4762; neighbours 2 Hg at 2.73 Å
Br ×2 at 0.7504 0.0729 0.8390; neighbours 1 Hg at 2.67 Å
Volume 115.8 Å³ per formula unit, formation energy -19 kcal/mol

---

HgBr2
Space group C2/m (No. 12), 6 atoms in the conventional cell
Cell: a = 6.719 Å, b = 4.626 Å, c = 6.169 Å, β = 98.26 °
Hg ×2 at 0.0000 0.0000 0.0000; neighbours 6 Br at 2.45–3.19 Å
Br ×4 at 0.1894 0.5000 0.7369; neighbours 3 Hg at 2.45–3.19 Å
Volume 94.9 Å³ per formula unit, formation energy -39 kcal/mol

---

Hg2IBr3
Space group Cm (No. 8), 12 atoms in the conventional cell
Cell: a = 6.941 Å, b = 4.586 Å, c = 12.612 Å, β = 90.06 °
Hg ×2 at 0.1660 0.0000 0.5552; neighbours 3 Br at 2.46–3.25 Å, 3 I at 2.61–3.36 Å
Hg ×2 at 0.8351 0.0000 0.0728; neighbours 6 Br at 2.45–3.26 Å
I ×2 at 0.4334 0.0000 0.7014; neighbours 3 Hg at 2.61–3.36 Å
Br ×2 at 0.5669 0.0000 0.1985; neighbours 3 Hg at 2.45–3.22 Å
Br ×2 at 0.9005 0.0000 0.4254; neighbours 3 Hg at 2.46–3.25 Å
Br ×2 at 0.0983 0.0000 0.9437; neighbours 3 Hg at 2.45–3.26 Å
Volume 200.7 Å³ per formula unit, formation energy -70 kcal/mol

---

HgIBr
Space group Cmc2_1 (No. 36), 12 atoms in the conventional cell
Cell: a = 4.598 Å, b = 7.138 Å, c = 12.950 Å
Hg ×4 at 0.0000 0.3375 0.9994; neighbours 3 Br at 2.46–3.34 Å, 3 I at 2.61–3.37 Å
I ×4 at 0.0000 0.3978 0.3605; neighbours 3 Hg at 2.61–3.37 Å
Br ×4 at 0.0000 0.0838 0.1281; neighbours 3 Hg at 2.46–3.34 Å
Volume 106.3 Å³ per formula unit, formation energy -31 kcal/mol